## Mixtures of solids and their lowest-energy products at 0 K (calculated, from a machine-learned potential)

YI3 + LuI3: no products of lower energy found
GeS2 + 2 Sr ⟶ Ge + 2 SrS   -8.62 ± 0.17 eV
Rb2Te + Ca ⟶ 2 Rb + CaTe   -0.27 ± 0.15 eV
GeTe + 3 NiTe ⟶ NiGe + 2 NiTe2   -0.58 ± 0.2 eV
Dy2Se3 + Ni: no products of lower energy found
3 HfS2 + 4 Gd ⟶ 4 GdS + Hf2S + HfS   -9.49 ± 0.4 eV
SbBr3 + Ce ⟶ Sb + CeBr3   -6.36 ± 0.1 eV
Tm2Se3 + Np2Se5: no products of lower energy found

## Solid-state reactions, energies at 0 K

3 ZnI2 + 2 LuN = Zn3N2 + 2 LuI3   2.97 ± 0.4 eV
4 KCl + HfBr4 = 4 KBr + HfCl4   -0.98 ± 0.09 eV
3 ZnS + Lu2Se3 = 3 ZnSe + Lu2S3   -0.35 ± 0.3 eV

## Median bond lengths in relaxed crystals

bond: Zn(II)–I, Cd(II)–I, Hg(II)–I
neighbours: 4, 4, 4
average length, median (Å): 2.61, 2.77, 2.79
average length, middle 80% (Å): 2.60–2.62, 2.76–2.79, 2.78–2.80
crystals: 10, 5, 11
example: ZnI2, Cs3CdI5, Ag2HgI4

## Mixtures of solids and their lowest-energy products at 0 K

ZnI2 + GaI3: no products of lower energy found
WSe2 + ZrSe2: no products of lower energy found
CrN + Sm → Cr + SmN   -202 ± 20 kJ/mol
KI + AlI3: no products of lower energy found

## Median bond lengths in relaxed crystals

| bond | neighbours | average length, median (Å) | average length, middle 80% (Å) | crystals | example |
| --- | --- | --- | --- | --- | --- |
| Zn(II)–I | 4 | 2.61 | 2.60–2.62 | 10 | Cs2ZnI4 |

## Solid-state reactions, energies at 0 K

3 ZnI2 + Y2Se3 -> 3 ZnSe + 2 YI3   -86 ± 40 kJ/mol
3 SrO + Lu2S3 -> 3 SrS + Lu2O3   -449 ± 20 kJ/mol
Al2Te3 + 2 ScCl3 -> 2 AlCl3 + Sc2Te3   63 ± 40 kJ/mol
Ag2S + MgI2 -> 2 AgI + MgS   -64 ± 13 kJ/mol